## Li2Fe2S3 polymorphs (calculated, machine-learned potential, ±1.1 kcal/mol)

1) P2_1/c, 125.0 Å³ per formula unit, relative energy 14.7 kcal/mol; a = 7.229 Å, b = 6.200 Å, c = 6.147 Å, β = 114.8 °
   Li (0.362, 0.610, 0.269): 4 S at 2.39–2.53 Å
   Fe (0.022, 0.358, 0.650): 4 S at 2.31–2.39 Å, 1 Fe at 2.47 Å
   S (0.000, 0.500, 0.000): 4 Fe at 2.39 Å, 2 Li at 2.53 Å
   S (0.302, 0.978, 0.133): 2 Fe at 2.31–2.37 Å, 3 Li at 2.39–2.51 Å
2) C2/c, 121.5 Å³ per formula unit, relative energy 0.0 kcal/mol; a = 14.069 Å, b = 11.912 Å, c = 6.549 Å, β = 117.6 °
   Li (0.587, 0.418, 0.535): 4 S at 2.39–2.52 Å
   Li (0.000, 0.280, 0.750): 6 S at 2.58–2.76 Å
   Li (0.000, 0.579, 0.750): 6 S at 2.67–2.69 Å
   Fe (0.796, 0.576, 0.888): 4 S at 2.30–2.36 Å
   Fe (0.815, 0.257, 0.897): 4 S at 2.31–2.35 Å
   S (0.873, 0.422, 0.795): 3 Fe at 2.35–2.36 Å, 3 Li at 2.58–2.69 Å
   S (0.872, 0.732, 0.793): 3 Fe at 2.34–2.36 Å, 3 Li at 2.43–2.69 Å
   S (0.613, 0.602, 0.697): 2 Fe at 2.30 Å, 4 Li at 2.39–2.76 Å
3) C2/c, 124.0 Å³ per formula unit, relative energy 5.6 kcal/mol; a = 13.602 Å, b = 12.347 Å, c = 6.296 Å, β = 110.2 °
   Li (0.796, 0.427, 0.701): 4 S at 2.35–2.44 Å
   Li (0.831, 0.750, 0.739): 4 S at 2.40–2.54 Å
   Fe (0.070, 0.093, 0.664): 4 S at 2.30–2.39 Å, 1 Fe at 2.50 Å
   Fe (0.000, 0.684, 0.250): 4 S at 2.38–2.42 Å, 1 Fe at 2.52 Å
   Fe (0.000, 0.480, 0.250): 4 S at 2.36–2.41 Å, 1 Fe at 2.52 Å
   S (0.886, 0.581, 0.933): 3 Fe at 2.36–2.42 Å, 3 Li at 2.40–2.44 Å
   S (0.868, 0.260, 0.892): 2 Fe at 2.30–2.38 Å, 3 Li at 2.40–2.54 Å
   S (0.612, 0.420, 0.561): 2 Li at 2.35–2.43 Å, 3 Fe at 2.37–2.39 Å
4) P2_1/c, 127.2 Å³ per formula unit, relative energy 7.4 kcal/mol; a = 6.921 Å, b = 6.456 Å, c = 6.356 Å, β = 116.4 °
   Li (0.064, 0.661, 0.872): 4 S at 2.43–2.64 Å
   Fe (0.349, 0.387, 0.570): 4 S at 2.33–2.39 Å
   S (0.000, 0.500, 0.500): 2 Fe at 2.37 Å, 4 Li at 2.44 Å
   S (0.325, 0.047, 0.690): 3 Fe at 2.33–2.39 Å, 2 Li at 2.43–2.64 Å

---

## Isostructural Mg2Fe3TS8, T = Ti, V, Cr and Mn, R-3m (No. 166) (±3 kJ/mol per atom)

compound    a (Å)  c (Å)   T–S distance (Å)  formation energy from the elements (kJ/mol)
Mg2Fe3TiS8  7.115  16.940  2.43              -1208
Mg2Fe3VS8   7.077  17.104  2.42              -1085
Mg2Fe3CrS8  7.041  17.101  2.40              -1074
Mg2Fe3MnS8  7.030  17.187  2.42              -1032

---

## Relaxed crystal structures (±0.03 eV per atom)

### Li6FeS4
Space group P4_2/nmc (No. 137), 22 atoms in the conventional cell, origin choice 2
Cell: a = 7.934 Å, c = 5.724 Å
Li ×8 at 0.5239 0.0239 0.2500; neighbours 4 S at 2.43–2.50 Å
Li ×4 at 0.2500 0.2500 0.2122; neighbours 4 S at 2.39–2.42 Å
Fe ×2 at 0.7500 0.2500 0.7500; neighbours 4 S at 2.38 Å
S ×8 at 0.2500 0.0061 0.4658; neighbours 1 Fe at 2.38 Å, 6 Li at 2.39–2.50 Å
Volume 180.2 Å³ per formula unit, formation energy -14.66 eV per formula unit

### Li2Fe3S4
Space group C2/c (No. 15), 36 atoms in the conventional cell
Cell: a = 9.816 Å, b = 10.012 Å, c = 6.002 Å, β = 90.10 °
Li ×8 at 0.6288 0.1047 0.4006; neighbours 5 S at 2.43–2.85 Å
Fe ×8 at 0.1331 0.8796 0.0859; neighbours 5 S at 2.40–2.58 Å, 1 Fe at 2.65 Å
Fe ×4 at 0.5000 0.7324 0.2500; neighbours 4 S at 2.33 Å, 2 Fe at 2.65 Å
S ×8 at 0.6233 0.1370 0.9997; neighbours 3 Fe at 2.33–2.49 Å, 3 Li at 2.43–2.57 Å
S ×8 at 0.1259 0.1156 0.9856; neighbours 4 Fe at 2.33–2.58 Å, 2 Li at 2.50–2.85 Å
Volume 147.5 Å³ per formula unit, formation energy -6.76 eV per formula unit

### Li5FeS4
Space group Immm (No. 71), 20 atoms in the conventional cell
Cell: a = 3.687 Å, b = 6.755 Å, c = 13.005 Å
Li ×8 at 0.5000 0.2839 0.6777; neighbours 4 S at 2.32–2.48 Å
Li ×2 at 0.5000 0.5000 0.0000; neighbours 4 S at 2.51 Å
Fe ×2 at 0.5000 0.0000 0.0000; neighbours 6 S at 2.49–2.62 Å
S ×4 at 0.0000 0.2482 0.0000; neighbours 4 Li at 2.32–2.51 Å, 2 Fe at 2.49 Å
S ×4 at 0.0000 0.5000 0.7011; neighbours 6 Li at 2.37–2.48 Å, 1 Fe at 2.62 Å
Volume 162.0 Å³ per formula unit, formation energy -11.75 eV per formula unit

---

## Solid-state reactions, energies at 0 K

FeS + 3 CuS -> Cu3FeS4   -3 ± 4 kcal/mol
Bi2O3 + I2O5 -> 2 BiIO4   -35 ± 5 kcal/mol
2 CaCl2 + 3 RbCl -> Rb3Ca2Cl7   -5 ± 2 kcal/mol

---

## Relaxed crystal structures (±0.7 kcal/mol per atom)

FeSO11
Space group P1 (No. 1), 52 atoms in the conventional cell
Cell: a = 7.540 Å, b = 9.222 Å, c = 13.017 Å, α = 73.27 °, β = 86.98 °, γ = 74.59 °
Fe ×1 at 0.5089 0.5211 0.9786; neighbours 4 O at 1.60 Å
Fe ×1 at 0.0497 0.9882 0.9941; neighbours 6 O at 1.79–1.81 Å
Fe ×1 at 0.2838 0.4566 0.3614; neighbours 5 O at 1.60–2.27 Å
Fe ×1 at 0.8650 0.8420 0.7355; neighbours 4 O at 1.58–1.80 Å
S ×1 at 0.4915 0.0896 0.1937; neighbours 3 O at 1.41 Å
S ×1 at 0.9039 0.5062 0.7466; neighbours 4 O at 1.41–1.56 Å
S ×1 at 0.5203 0.0843 0.7534; neighbours 4 O at 1.42–1.57 Å
S ×1 at 0.0545 0.3789 0.2552; neighbours 4 O at 1.41–1.67 Å
O ×1 at 0.6968 0.8058 0.1284; neighbours 1 O at 1.21 Å
O ×1 at 0.0857 0.4392 0.8024; neighbours 1 S at 1.48 Å
O ×1 at 0.4340 0.1375 0.8439; neighbours 1 S at 1.46 Å
O ×1 at 0.9648 0.2620 0.2587; neighbours 1 S at 1.41 Å
O ×1 at 0.3677 0.1164 0.1080; neighbours 1 S at 1.41 Å
O ×1 at 0.7787 0.4115 0.7712; neighbours 1 S at 1.41 Å
O ×1 at 0.7007 0.9579 0.8044; neighbours 1 S at 1.57 Å, 1 Fe at 1.79 Å
O ×1 at 0.0254 0.5046 0.1325; neighbours 1 O at 1.33 Å, 1 S at 1.67 Å
O ×1 at 0.4803 0.9784 0.2933; neighbours 1 S at 1.42 Å
O ×1 at 0.8068 0.6572 0.7795; neighbours 1 S at 1.56 Å, 1 Fe at 1.80 Å
O ×1 at 0.5662 0.1982 0.6645; neighbours 1 S at 1.42 Å
O ×1 at 0.2602 0.3223 0.2722; neighbours 1 S at 1.51 Å, 1 Fe at 1.97 Å
O ×1 at 0.6296 0.1718 0.1795; neighbours 1 S at 1.42 Å
O ×1 at 0.9639 0.5525 0.6362; neighbours 1 S at 1.46 Å
O ×1 at 0.3931 0.0023 0.7289; neighbours 1 S at 1.47 Å
O ×1 at 0.9956 0.4872 0.3198; neighbours 1 S at 1.45 Å, 1 Fe at 2.19 Å
O ×1 at 0.4124 0.5267 0.0906; neighbours 1 Fe at 1.60 Å
O ×1 at 0.0371 0.0887 0.8535; neighbours 1 Fe at 1.79 Å
O ×1 at 0.4476 0.6925 0.8953; neighbours 1 Fe at 1.60 Å
O ×1 at 0.0664 0.8840 0.1343; neighbours 1 Fe at 1.79 Å
O ×1 at 0.4471 0.3987 0.9326; neighbours 1 Fe at 1.60 Å
O ×1 at 0.0339 0.1876 0.9915; neighbours 1 Fe at 1.80 Å
O ×1 at 0.6413 0.6930 0.1736; neighbours 1 O at 1.21 Å
O ×1 at 0.0681 0.7907 0.9930; neighbours 1 Fe at 1.79 Å
O ×1 at 0.0946 0.4303 0.0599; neighbours 1 O at 1.33 Å
O ×1 at 0.8098 0.0841 0.9708; neighbours 1 Fe at 1.79 Å
O ×1 at 0.7276 0.4703 0.9962; neighbours 1 Fe at 1.60 Å
O ×1 at 0.2917 0.8878 0.0199; neighbours 1 Fe at 1.81 Å
O ×1 at 0.3905 0.6353 0.6926; neighbours 1 O at 1.21 Å
O ×1 at 0.9894 0.7864 0.4126; neighbours 1 O at 1.21 Å
O ×1 at 0.5863 0.3278 0.3652; neighbours 1 O at 1.20 Å, 1 Fe at 2.27 Å
O ×1 at 0.9161 0.2727 0.5312; neighbours 1 O at 1.21 Å
O ×1 at 0.2742 0.4085 0.4891; neighbours 1 Fe at 1.60 Å
O ×1 at 0.8163 0.9145 0.6103; neighbours 1 Fe at 1.60 Å
O ×1 at 0.6209 0.7239 0.4937; neighbours 1 O at 1.21 Å
O ×1 at 0.3115 0.0399 0.4969; neighbours 1 O at 1.21 Å
O ×1 at 0.6499 0.6292 0.4433; neighbours 1 O at 1.21 Å
O ×1 at 0.2151 0.9520 0.5046; neighbours 1 O at 1.21 Å
O ×1 at 0.3235 0.6234 0.3075; neighbours 1 Fe at 1.60 Å
O ×1 at 0.0695 0.8330 0.7630; neighbours 1 Fe at 1.58 Å
O ×1 at 0.3948 0.5370 0.6475; neighbours 1 O at 1.21 Å
O ×1 at 0.9174 0.9155 0.3552; neighbours 1 O at 1.21 Å
O ×1 at 0.6347 0.1913 0.4151; neighbours 1 O at 1.20 Å
O ×1 at 0.9852 0.2034 0.6192; neighbours 1 O at 1.21 Å
Volume 208.8 Å³ per formula unit, formation energy -87 kcal/mol

SbPCl4F6
Space group P4/n (No. 85), 24 atoms in the conventional cell, origin choice 2
Cell: a = 8.447 Å, c = 6.479 Å
Sb ×2 at 0.7500 0.7500 0.1577; neighbours 6 F at 1.87 Å
P ×2 at 0.2500 0.7500 0.5000; neighbours 4 Cl at 1.94 Å
Cl ×8 at 0.7982 0.4307 0.6726; neighbours 1 P at 1.94 Å
F ×8 at 0.0428 0.1682 0.8433; neighbours 1 Sb at 1.88 Å
F ×2 at 0.7500 0.7500 0.8672; neighbours 1 Sb at 1.88 Å
F ×2 at 0.2500 0.2500 0.5535; neighbours 1 Sb at 1.87 Å
Volume 231.2 Å³ per formula unit, formation energy -504 kcal/mol

---

## MgFe4S8 polymorphs (±8 kJ/mol)

a) R-3m, 217.6 Å³ per formula unit, relative energy 19.4 kJ/mol; a = 6.709 Å, c = 16.749 Å
   Mg (0.333, 0.667, 0.667): 6 S at 2.49 Å
   Fe (0.000, 0.000, 0.500): 6 S at 2.29 Å
   Fe (0.167, 0.333, 0.333): 6 S at 2.31 Å
   S (0.154, 0.846, 0.585): 3 Fe at 2.29–2.31 Å, 1 Mg at 2.49 Å
   S (0.333, 0.667, 0.409): 3 Fe at 2.32 Å
b) R-3m, 224.0 Å³ per formula unit, relative energy 0.0 kJ/mol; a = 6.603 Å, c = 17.800 Å
   Mg (0.667, 0.333, 0.833): 6 S at 2.54 Å
   Fe (0.833, 0.167, 0.667): 6 S at 2.30 Å
   Fe (0.000, 0.000, 0.000): 6 S at 2.30 Å
   S (0.833, 0.167, 0.928): 3 Fe at 2.30 Å, 1 Mg at 2.54 Å
   S (0.333, 0.667, 0.927): 3 Fe at 2.31 Å